Crystal structures (calculated, machine-learned potential, ±0.05 eV/atom)

### Mn7SiN6
Space group Cmcm (No. 63), 56 atoms in the conventional cell
Cell: a = 9.606 Å, b = 5.523 Å, c = 12.140 Å
Mn ×8 at 0.0000 0.7419 0.4725; neighbours 4 N at 2.13–2.32 Å, 3 Mn at 2.75 Å
Mn ×16 at 0.2798 0.7020 0.1176; neighbours 4 N at 2.07–2.23 Å, 1 Mn at 2.77 Å
Mn ×4 at 0.5000 0.9157 0.2500; neighbours 4 N at 2.13–2.28 Å
Si ×4 at 0.5000 0.4041 0.2500; neighbours 4 N at 1.74 Å
N ×8 at 0.1434 0.7107 0.2500; neighbours 1 Si at 1.74 Å, 3 Mn at 2.07–2.13 Å
N ×8 at 0.1685 0.5000 0.0000; neighbours 6 Mn at 2.10–2.23 Å
N ×8 at 0.0000 0.0922 0.1335; neighbours 1 Si at 1.76 Å, 5 Mn at 2.16–2.32 Å
Volume 161.0 Å³ per formula unit, formation energy -0.338 eV/atom

---

### Mn7SnN2
Space group P4/mmm (No. 123), 10 atoms in the conventional cell
Cell: a = 3.966 Å, c = 7.914 Å
Mn ×1 at 0.0000 0.0000 0.0000; neighbours 2 N at 2.01 Å, 4 Sn at 2.80 Å, 8 Mn at 2.86 Å
Mn ×1 at 0.0000 0.0000 0.5000; neighbours 2 N at 1.95 Å, 12 Mn at 2.74–2.80 Å
Mn ×4 at 0.0000 0.5000 0.2603; neighbours 2 N at 1.98 Å, 10 Mn at 2.74–2.86 Å, 2 Sn at 2.86 Å
Mn ×1 at 0.5000 0.5000 0.5000; neighbours 12 Mn at 2.74–2.80 Å
Sn ×1 at 0.5000 0.5000 0.0000; neighbours 12 Mn at 2.80–2.86 Å
N ×2 at 0.0000 0.0000 0.2539; neighbours 6 Mn at 1.95–2.01 Å
Volume 124.5 Å³ per formula unit, formation energy -0.228 eV/atom

---

### MnSnN2
Space group Pc (No. 7), 16 atoms in the conventional cell
Cell: a = 5.222 Å, b = 5.825 Å, c = 9.038 Å, β = 124.11 °
Mn ×2 at 0.1166 0.2265 0.1220; neighbours 4 N at 1.73–1.87 Å
Mn ×2 at 0.3820 0.2715 0.8815; neighbours 4 N at 2.00–2.09 Å
Sn ×2 at 0.6361 0.1589 0.6309; neighbours 3 N at 2.17–2.26 Å
Sn ×2 at 0.8944 0.3366 0.3738; neighbours 4 N at 2.19–2.88 Å
N ×2 at 0.0833 0.0101 0.7263; neighbours 2 Mn at 1.73–2.07 Å, 2 Sn at 2.17–2.88 Å
N ×2 at 0.1174 0.4580 0.2430; neighbours 2 Mn at 1.73–2.00 Å, 1 Sn at 2.19 Å
N ×2 at 0.4720 0.1993 0.1324; neighbours 2 Mn at 1.81–2.09 Å, 2 Sn at 2.21–2.26 Å
N ×2 at 0.7804 0.2953 0.8901; neighbours 2 Mn at 1.87–2.04 Å, 2 Sn at 2.17–2.25 Å
Volume 56.9 Å³ per formula unit, formation energy 0.202 eV/atom